## Relaxed crystal structures (computed, machine-learned potential, ±1.2 kcal/mol per atom)

### Na3GaS3
Space group P2_1/c (No. 14), 28 atoms in the conventional cell
Cell: a = 7.142 Å, b = 6.883 Å, c = 14.429 Å, β = 119.05 °
Na ×4 at 0.0661 0.0365 0.2907; neighbours 6 S at 2.75–3.51 Å
Na ×4 at 0.2703 0.9975 0.1111; neighbours 6 S at 2.74–3.30 Å
Na ×4 at 0.6923 0.9984 0.3971; neighbours 6 S at 2.85–3.41 Å
Ga ×4 at 0.3330 0.8569 0.9177; neighbours 4 S at 2.23–2.34 Å
S ×4 at 0.9499 0.2431 0.5728; neighbours 1 Ga at 2.23 Å, 6 Na at 2.74–3.22 Å
S ×4 at 0.6481 0.8043 0.0712; neighbours 2 Ga at 2.29–2.34 Å, 6 Na at 2.75–3.51 Å
S ×4 at 0.6560 0.2443 0.2269; neighbours 1 Ga at 2.24 Å, 6 Na at 2.75–2.98 Å
Volume 155.0 Å³ per formula unit, formation energy -201 kcal/mol

### Na3Sr3GaSb4
Space group P6_3mc (No. 186), 22 atoms in the conventional cell
Cell: a = 10.120 Å, c = 7.906 Å
Na ×6 at 0.7202 0.8601 0.4538; neighbours 4 Sb at 3.06–3.41 Å, 4 Sr at 3.60–4.01 Å
Sr ×6 at 0.9607 0.4804 0.2799; neighbours 6 Sb at 3.38–3.71 Å, 2 Ga at 3.42–3.91 Å, 4 Na at 3.60–4.01 Å, 4 Sr at 4.01–4.46 Å
Ga ×2 at 0.3333 0.6667 0.1521; neighbours 4 Sb at 2.68–2.77 Å, 6 Sr at 3.42–3.91 Å
Sb ×2 at 0.3333 0.6667 0.5023; neighbours 1 Ga at 2.77 Å, 6 Sr at 3.39–3.71 Å, 3 Na at 3.41 Å
Sb ×6 at 0.6267 0.8133 0.0570; neighbours 1 Ga at 2.68 Å, 3 Na at 3.06–3.24 Å, 4 Sr at 3.38–3.46 Å
Volume 350.6 Å³ per formula unit, formation energy -221 kcal/mol